## Li9Co7O16 polymorphs (computed, ±20 kJ/mol)

a) C2/m, 253.0 Å³ per formula unit, energy above the lowest 42.4 kJ/mol
   Li: 6 O at 1.97–2.19 Å
   Co: 6 O at 1.77–1.97 Å
   O: 1 to 3 Co at 1.77–1.97 Å, 3 to 5 Li at 1.97–2.19 Å

b) P2/m, 251.6 Å³ per formula unit, energy above the lowest 0.2 kJ/mol
   Li: 6 O at 1.97–2.12 Å
   Co: 6 O at 1.87–1.93 Å
   O: 2 to 3 Co at 1.87–1.93 Å, 3 to 4 Li at 1.97–2.12 Å

c) Cm, 251.7 Å³ per formula unit, energy above the lowest 0.0 kJ/mol
   Li: 6 O at 1.96–2.13 Å
   Co: 6 O at 1.86–1.93 Å
   O: 2 to 3 Co at 1.86–1.93 Å, 3 to 4 Li at 1.96–2.13 Å

d) P-1, 252.9 Å³ per formula unit, energy above the lowest 43.0 kJ/mol
   Li: 6 O at 1.96–2.18 Å
   Co: 6 O at 1.78–1.96 Å
   O: 1 to 3 Co at 1.78–1.96 Å, 3 to 5 Li at 1.96–2.18 Å

---

## Li2CoO2 polymorphs (±0.8 kcal/mol)

a) C2/m, 47.0 Å³ per formula unit, relative energy 2.2 kcal/mol; a = 9.383 Å, b = 3.714 Å, c = 2.808 Å, β = 106.3 °
   Li (0.295, 0.500, 0.795): 4 O at 1.94–1.97 Å
   Co (0.000, 0.500, 0.500): 4 O at 1.87–1.93 Å
   O (0.358, 0.000, 0.850): 2 Co at 1.87–1.93 Å, 4 Li at 1.94–1.97 Å
b) P-3m1, 42.2 Å³ per formula unit, relative energy 0.0 kcal/mol; a = 3.101 Å, c = 5.065 Å
   Li (0.333, 0.667, 0.638): 4 O at 1.90–2.02 Å
   Co (0.000, 0.000, 0.000): 6 O at 2.16 Å
   O (0.333, 0.667, 0.238): 4 Li at 1.90–2.02 Å, 3 Co at 2.16 Å